# Crystal structures (computed, from a machine-learned potential, ±0.7 kcal/mol per atom)

MgFe8O14F2
Space group P1 (No. 1), 25 atoms in the conventional cell
Cell: a = 5.516 Å, b = 7.261 Å, c = 7.416 Å, α = 83.09 °, β = 69.18 °, γ = 70.09 °
Mg ×1 at 0.7556 0.8719 0.3708; neighbours 1 F at 1.92 Å, 5 O at 1.99–2.08 Å
Fe ×1 at 0.4978 0.2351 0.7529; neighbours 5 O at 1.91–2.15 Å, 1 F at 2.05 Å
Fe ×1 at 0.0458 0.9927 0.5297; neighbours 5 O at 1.80–1.91 Å
Fe ×1 at 0.4679 0.2832 0.2298; neighbours 5 O at 1.86–2.24 Å, 1 F at 2.10 Å
Fe ×1 at 0.5244 0.7440 0.7590; neighbours 5 O at 1.82–2.11 Å, 1 F at 2.12 Å
Fe ×1 at 0.9988 0.4700 0.5267; neighbours 6 O at 1.77–2.46 Å
Fe ×1 at 0.9963 0.0312 0.9647; neighbours 5 O at 1.89–2.36 Å, 1 F at 2.07 Å
Fe ×1 at 0.4607 0.7657 0.2114; neighbours 5 O at 1.82–1.92 Å
Fe ×1 at 0.9795 0.4959 0.0314; neighbours 5 O at 1.91–2.20 Å, 1 F at 2.04 Å
O ×1 at 0.6336 0.1729 0.9768; neighbours 3 Fe at 1.89–2.00 Å
O ×1 at 0.1398 0.2412 0.9175; neighbours 3 Fe at 1.89–1.91 Å
O ×1 at 0.8692 0.2474 0.5935; neighbours 3 Fe at 1.80–1.99 Å
O ×1 at 0.3731 0.0055 0.3401; neighbours 3 Fe at 1.88–2.24 Å, 1 Mg at 2.08 Å
O ×1 at 0.3374 0.3381 0.5216; neighbours 3 Fe at 1.77–2.15 Å
O ×1 at 0.8532 0.5820 0.7749; neighbours 3 Fe at 1.83–2.20 Å
O ×1 at 0.1891 0.8969 0.7264; neighbours 3 Fe at 1.85–1.89 Å
O ×1 at 0.1066 0.4289 0.2562; neighbours 3 Fe at 1.86–1.98 Å
O ×1 at 0.6631 0.6429 0.5160; neighbours 2 Fe at 1.82–1.87 Å, 1 Mg at 1.99 Å
O ×1 at 0.6862 0.9730 0.6373; neighbours 3 Fe at 1.91–2.11 Å, 1 Mg at 2.05 Å
O ×1 at 0.6082 0.5027 0.1699; neighbours 3 Fe at 1.82–1.94 Å
O ×1 at 0.1344 0.7613 0.3972; neighbours 3 Fe at 1.85–2.46 Å, 1 Mg at 2.04 Å
O ×1 at 0.8142 0.7772 0.1087; neighbours 3 Fe at 1.85–2.36 Å, 1 Mg at 2.02 Å
O ×1 at 0.3435 0.8450 0.0012; neighbours 3 Fe at 1.82–2.02 Å
F ×1 at 0.3452 0.5183 0.8491; neighbours 3 Fe at 2.04–2.12 Å
F ×1 at 0.8431 0.1028 0.2541; neighbours 1 Mg at 1.92 Å, 2 Fe at 2.07–2.10 Å
Volume 261.0 Å³ per formula unit, formation energy -953 kcal/mol

MgFe6O6F6
Space group P1 (No. 1), 19 atoms in the conventional cell
Cell: a = 3.053 Å, b = 4.978 Å, c = 14.078 Å, α = 82.81 °, β = 83.85 °, γ = 89.96 °
Mg ×1 at 0.3061 0.4335 0.3449; neighbours 2 F at 1.89–2.00 Å, 4 O at 1.99–2.23 Å
Fe ×1 at 0.9898 0.9492 0.9875; neighbours 3 O at 1.89–1.92 Å, 3 F at 2.07–2.19 Å
Fe ×1 at 0.8205 0.9440 0.3164; neighbours 2 O at 1.95–2.00 Å, 4 F at 2.11 Å
Fe ×1 at 0.1400 0.0702 0.6834; neighbours 2 O at 1.93–2.00 Å, 4 F at 2.09–2.18 Å
Fe ×1 at 0.4140 0.4598 0.1430; neighbours 4 O at 1.90–2.17 Å, 2 F at 2.00–2.18 Å
Fe ×1 at 0.7100 0.5756 0.5403; neighbours 3 O at 1.83–1.86 Å, 1 F at 1.92 Å
Fe ×1 at 0.5669 0.5765 0.8320; neighbours 3 O at 1.90–1.93 Å, 3 F at 2.06–2.16 Å
O ×1 at 0.5204 0.8309 0.9257; neighbours 3 Fe at 1.89–1.93 Å
O ×1 at 0.0997 0.7274 0.7652; neighbours 3 Fe at 1.90–1.93 Å
O ×1 at 0.9413 0.6450 0.0862; neighbours 3 Fe at 1.90 Å
O ×1 at 0.7756 0.5992 0.4068; neighbours 2 Fe at 1.86–2.00 Å, 2 Mg at 1.99 Å
O ×1 at 0.1882 0.3985 0.5848; neighbours 3 Fe at 1.83–2.00 Å
O ×1 at 0.8563 0.3053 0.2434; neighbours 3 Fe at 1.95–2.17 Å, 2 Mg at 2.23 Å
F ×1 at 0.3566 0.7567 0.2447; neighbours 1 Mg at 2.00 Å, 3 Fe at 2.11–2.18 Å
F ×1 at 0.6838 0.9108 0.5942; neighbours 3 Fe at 1.92–2.18 Å
F ×1 at 0.0281 0.3324 0.9097; neighbours 3 Fe at 2.07–2.16 Å
F ×1 at 0.2768 0.0719 0.4042; neighbours 1 Mg at 1.89 Å, 2 Fe at 2.11 Å
F ×1 at 0.6052 0.2532 0.7537; neighbours 3 Fe at 2.06–2.09 Å
F ×1 at 0.4500 0.1460 0.0673; neighbours 3 Fe at 2.00–2.19 Å
Volume 211.1 Å³ per formula unit, formation energy -944 kcal/mol

MgFe6O10F2
Space group P2/m (No. 10), 19 atoms in the conventional cell
Cell: a = 6.448 Å, b = 2.862 Å, c = 11.632 Å, β = 105.43 °
Mg ×1 at 0.0000 0.0000 0.5000; neighbours 6 O at 2.07–2.08 Å
Fe ×2 at 0.8441 0.0000 0.6830; neighbours 4 O at 1.87–2.12 Å, 2 F at 2.04 Å
Fe ×2 at 0.3788 0.5000 0.7209; neighbours 5 O at 1.88–1.94 Å
Fe ×1 at 0.0000 0.5000 0.0000; neighbours 4 O at 1.86 Å, 2 F at 2.11 Å
Fe ×1 at 0.5000 0.0000 0.0000; neighbours 6 O at 1.91–2.03 Å
O ×2 at 0.1702 0.0000 0.6779; neighbours 3 Fe at 1.94–2.12 Å, 1 Mg at 2.07 Å
O ×2 at 0.5624 0.0000 0.6985; neighbours 3 Fe at 1.87–1.92 Å
O ×2 at 0.1695 0.5000 0.4312; neighbours 2 Fe at 1.94 Å, 2 Mg at 2.08 Å
O ×2 at 0.1881 0.0000 0.0068; neighbours 3 Fe at 1.86–2.03 Å
O ×2 at 0.5611 0.5000 0.1122; neighbours 3 Fe at 1.88–1.91 Å
F ×2 at 0.0678 0.5000 0.1879; neighbours 3 Fe at 2.04–2.11 Å
Volume 206.9 Å³ per formula unit, formation energy -771 kcal/mol

MgFe6O6F6
Space group Pm (No. 6), 19 atoms in the conventional cell
Cell: a = 5.021 Å, b = 8.601 Å, c = 5.129 Å, β = 97.97 °
Mg ×1 at 0.9739 0.0000 0.4403; neighbours 3 O at 1.94–2.22 Å, 3 F at 1.94–1.96 Å
Fe ×2 at 0.0857 0.8135 0.9314; neighbours 3 O at 1.86–1.97 Å, 2 F at 1.97–2.20 Å
Fe ×1 at 0.8831 0.5000 0.0843; neighbours 3 O at 1.85–1.93 Å, 2 F at 2.15 Å
Fe ×1 at 0.4600 0.0000 0.4766; neighbours 3 O at 1.99–2.05 Å, 3 F at 2.06–2.15 Å
Fe ×2 at 0.5234 0.6654 0.5474; neighbours 3 O at 1.92–2.02 Å, 3 F at 1.98–2.21 Å
O ×2 at 0.7927 0.3263 0.8522; neighbours 3 Fe at 1.90–1.93 Å
O ×1 at 0.6851 0.5000 0.3620; neighbours 3 Fe at 1.85–1.95 Å
O ×2 at 0.2680 0.8318 0.6411; neighbours 3 Fe at 1.86–2.02 Å, 1 Mg at 2.22 Å
O ×1 at 0.1793 0.0000 0.1461; neighbours 1 Mg at 1.94 Å, 3 Fe at 1.97–2.05 Å
F ×1 at 0.8141 0.0000 0.7645; neighbours 1 Mg at 1.94 Å, 3 Fe at 2.15–2.20 Å
F ×2 at 0.7066 0.8363 0.3398; neighbours 1 Mg at 1.96 Å, 2 Fe at 2.06–2.10 Å
F ×1 at 0.3127 0.5000 0.6911; neighbours 2 Fe at 1.98 Å
F ×2 at 0.2125 0.6557 0.1988; neighbours 3 Fe at 1.97–2.21 Å
Volume 219.4 Å³ per formula unit, formation energy -919 kcal/mol

MgFe3O3F3
Space group P1 (No. 1), 10 atoms in the conventional cell
Cell: a = 5.183 Å, b = 5.204 Å, c = 5.549 Å, α = 90.96 °, β = 116.78 °, γ = 119.72 °
Mg ×1 at 0.5874 0.2943 0.8819; neighbours 3 F at 1.98–2.00 Å, 3 O at 2.08–2.12 Å
Fe ×1 at 0.0070 0.0054 0.0109; neighbours 3 O at 1.88 Å, 3 F at 2.18–2.24 Å
Fe ×1 at 0.9710 0.4838 0.4570; neighbours 3 O at 2.02–2.13 Å, 3 F at 2.06–2.17 Å
Fe ×1 at 0.4954 0.7525 0.2450; neighbours 3 O at 1.92–1.94 Å
O ×1 at 0.4584 0.0948 0.1672; neighbours 3 Fe at 1.88–2.11 Å, 1 Mg at 2.09 Å
O ×1 at 0.0759 0.3716 0.1768; neighbours 3 Fe at 1.89–2.02 Å, 1 Mg at 2.12 Å
O ×1 at 0.7998 0.7089 0.1675; neighbours 3 Fe at 1.88–2.13 Å, 1 Mg at 2.08 Å
F ×1 at 0.1108 0.2039 0.6960; neighbours 1 Mg at 1.98 Å, 2 Fe at 2.16–2.18 Å
F ×1 at 0.7953 0.5784 0.6904; neighbours 1 Mg at 2.00 Å, 2 Fe at 2.06–2.24 Å
F ×1 at 0.4967 0.9051 0.6919; neighbours 1 Mg at 1.99 Å, 2 Fe at 2.17–2.19 Å
Volume 110.3 Å³ per formula unit, formation energy -522 kcal/mol

MgFe12O12F12
Space group Pm (No. 6), 37 atoms in the conventional cell
Cell: a = 9.426 Å, b = 3.006 Å, c = 14.165 Å, β = 90.07 °
Mg ×1 at 0.7380 0.0000 0.0061; neighbours 1 F at 1.88 Å, 5 O at 1.93–2.14 Å
Fe ×1 at 0.0127 0.5000 0.9974; neighbours 5 O at 1.94–2.33 Å, 1 F at 2.03 Å
Fe ×1 at 0.9921 0.5000 0.3390; neighbours 3 O at 1.89–1.92 Å, 3 F at 2.05–2.09 Å
Fe ×1 at 0.0010 0.5000 0.6619; neighbours 6 F at 2.01–2.05 Å
Fe ×1 at 0.7732 0.0000 0.1862; neighbours 3 O at 1.81–1.99 Å, 3 F at 2.03–2.39 Å
Fe ×1 at 0.7528 0.0000 0.4843; neighbours 3 O at 1.90 Å, 3 F at 2.05–2.11 Å
Fe ×1 at 0.7503 0.0000 0.8339; neighbours 3 F at 2.04–2.05 Å, 3 O at 2.04–2.16 Å
Fe ×1 at 0.4986 0.5000 0.3479; neighbours 3 O at 1.88–1.91 Å, 3 F at 2.08–2.10 Å
Fe ×1 at 0.4632 0.5000 0.9936; neighbours 4 O at 1.87–2.07 Å, 2 F at 2.21 Å
Fe ×1 at 0.4841 0.5000 0.6600; neighbours 3 O at 1.89 Å, 3 F at 2.09–2.11 Å
Fe ×1 at 0.2467 0.0000 0.1525; neighbours 3 O at 1.89 Å, 3 F at 2.13–2.21 Å
Fe ×1 at 0.2756 0.0000 0.4965; neighbours 3 O at 1.88 Å, 3 F at 2.09–2.11 Å
Fe ×1 at 0.2738 0.0000 0.8231; neighbours 3 O at 1.89 Å, 3 F at 2.04–2.10 Å
O ×1 at 0.9151 0.0000 0.2722; neighbours 3 Fe at 1.81–1.92 Å
O ×1 at 0.9090 0.0000 0.9315; neighbours 1 Mg at 1.93 Å, 3 Fe at 2.02 Å
O ×1 at 0.8187 0.5000 0.0992; neighbours 3 Fe at 1.99–2.33 Å, 2 Mg at 2.14 Å
O ×1 at 0.8523 0.5000 0.4344; neighbours 3 Fe at 1.89–1.91 Å
O ×1 at 0.6554 0.5000 0.9234; neighbours 2 Mg at 2.06 Å, 3 Fe at 2.07–2.16 Å
O ×1 at 0.5964 0.0000 0.4002; neighbours 3 Fe at 1.90–1.91 Å
O ×1 at 0.3902 0.0000 0.9318; neighbours 3 Fe at 1.87–1.89 Å
O ×1 at 0.4075 0.0000 0.5967; neighbours 3 Fe at 1.89 Å
O ×1 at 0.3403 0.5000 0.1019; neighbours 3 Fe at 1.89–1.92 Å
O ×1 at 0.3427 0.5000 0.4304; neighbours 3 Fe at 1.88 Å
O ×1 at 0.3543 0.5000 0.7620; neighbours 3 Fe at 1.89 Å
O ×1 at 0.0915 0.0000 0.0669; neighbours 3 Fe at 1.90–1.94 Å
F ×1 at 0.8941 0.0000 0.5949; neighbours 3 Fe at 2.04 Å
F ×1 at 0.8454 0.5000 0.7584; neighbours 3 Fe at 2.01–2.05 Å
F ×1 at 0.6550 0.5000 0.2422; neighbours 3 Fe at 2.03–2.10 Å
F ×1 at 0.6567 0.5000 0.5671; neighbours 3 Fe at 2.09–2.11 Å
F ×1 at 0.5744 0.0000 0.0814; neighbours 1 Mg at 1.88 Å, 3 Fe at 2.21–2.39 Å
F ×1 at 0.6017 0.0000 0.7296; neighbours 3 Fe at 2.04–2.11 Å
F ×1 at 0.4064 0.0000 0.2669; neighbours 3 Fe at 2.08–2.21 Å
F ×1 at 0.1574 0.5000 0.2410; neighbours 3 Fe at 2.09–2.13 Å
F ×1 at 0.1553 0.5000 0.8898; neighbours 3 Fe at 2.03–2.10 Å
F ×1 at 0.1545 0.5000 0.5627; neighbours 3 Fe at 2.02–2.11 Å
F ×1 at 0.1016 0.0000 0.4051; neighbours 3 Fe at 2.05–2.09 Å
F ×1 at 0.1046 0.0000 0.7327; neighbours 3 Fe at 2.04 Å
Volume 401.4 Å³ per formula unit, formation energy -1803 kcal/mol